## Crystal structures (computed, machine-learned potential, ±1.2 kcal/mol per atom)

CaAgGe
Space group C2/m (No. 12), 12 atoms in the conventional cell
Cell: a = 10.541 Å, b = 4.499 Å, c = 7.266 Å, β = 131.76 °
Ca ×4 at 0.9503 0.5000 0.7044; neighbours 6 Ge at 3.11–3.47 Å, 6 Ag at 3.16–3.32 Å, 4 Ca at 3.68–3.87 Å
Ag ×4 at 0.8260 0.0000 0.8926; neighbours 3 Ge at 2.63–2.80 Å, 1 Ag at 2.88 Å, 6 Ca at 3.16–3.32 Å
Ge ×4 at 0.6533 0.5000 0.7031; neighbours 1 Ge at 2.54 Å, 3 Ag at 2.63–2.80 Å, 6 Ca at 3.11–3.47 Å
Volume 64.3 Å³ per formula unit, formation energy -28 kcal/mol

---

Ca6Ag3Ge5
Space group Cm (No. 8), 28 atoms in the conventional cell
Cell: a = 10.818 Å, b = 4.511 Å, c = 14.307 Å, β = 109.60 °
Ca ×2 at 0.7380 0.0000 0.7255; neighbours 5 Ge at 3.12–3.21 Å, 3 Ag at 3.16–3.28 Å, 7 Ca at 3.60–4.09 Å
Ca ×2 at 0.2602 0.0000 0.2729; neighbours 6 Ge at 3.08–3.22 Å, 2 Ag at 3.21 Å, 7 Ca at 3.60–4.09 Å
Ca ×2 at 0.5367 0.0000 0.8831; neighbours 7 Ag at 3.08–3.52 Å, 4 Ge at 3.15–3.17 Å, 5 Ca at 3.62–4.13 Å
Ca ×2 at 0.4651 0.0000 0.1192; neighbours 5 Ge at 3.13–3.34 Å, 6 Ag at 3.13–3.39 Å, 5 Ca at 3.61–4.08 Å
Ca ×2 at 0.3952 0.0000 0.5766; neighbours 7 Ge at 3.09–3.20 Å, 8 Ca at 3.60–4.13 Å
Ca ×2 at 0.6024 0.0000 0.4222; neighbours 7 Ge at 3.10–3.21 Å, 8 Ca at 3.60–4.09 Å
Ag ×2 at 0.7337 0.5000 0.8907; neighbours 2 Ge at 2.66–2.74 Å, 2 Ag at 2.75 Å, 6 Ca at 3.08–3.39 Å
Ag ×2 at 0.2546 0.5000 0.1124; neighbours 3 Ge at 2.61–2.69 Å, 1 Ag at 2.97 Å, 6 Ca at 3.17–3.34 Å
Ag ×2 at 0.8820 0.0000 0.9580; neighbours 1 Ge at 2.62 Å, 3 Ag at 2.75–2.97 Å, 6 Ca at 3.13–3.52 Å
Ge ×2 at 0.6034 0.5000 0.5732; neighbours 2 Ge at 2.55–2.57 Å, 7 Ca at 3.12–3.20 Å
Ge ×2 at 0.3919 0.5000 0.4238; neighbours 2 Ge at 2.55–2.59 Å, 7 Ca at 3.12–3.21 Å
Ge ×2 at 0.5262 0.5000 0.7248; neighbours 1 Ge at 2.57 Å, 1 Ag at 2.66 Å, 7 Ca at 3.09–3.21 Å
Ge ×2 at 0.4733 0.5000 0.2729; neighbours 1 Ge at 2.59 Å, 1 Ag at 2.69 Å, 7 Ca at 3.10–3.22 Å
Ge ×2 at 0.1372 0.0000 0.0449; neighbours 4 Ag at 2.61–2.74 Å, 6 Ca at 3.08–3.34 Å
Volume 328.9 Å³ per formula unit, formation energy -174 kcal/mol

---

Ag2Ca3Ge3O12
Space group Ia-3d (No. 230), 160 atoms in the conventional cell
Cell: a = 12.489 Å
Ca ×24 at 0.1250 0.5000 0.7500; neighbours 8 O at 2.41–2.49 Å
Ag ×16 at 0.7500 0.7500 0.7500; neighbours 6 O at 2.14 Å
Ge ×24 at 0.2500 0.6250 0.5000; neighbours 4 O at 1.76 Å
O ×96 at 0.0923 0.6933 0.7154; neighbours 1 Ge at 1.76 Å, 1 Ag at 2.14 Å, 2 Ca at 2.41–2.49 Å
Volume 243.5 Å³ per formula unit, formation energy -881 kcal/mol

---

CaMgAg2
Space group Amm2 (No. 38), 8 atoms in the conventional cell
Cell: a = 4.543 Å, b = 3.660 Å, c = 10.934 Å
Ca ×2 at 0.0000 0.5000 0.5977; neighbours 7 Ag at 2.94–3.12 Å, 2 Ca at 3.66 Å, 6 Mg at 3.67–3.96 Å
Mg ×2 at 0.5000 0.0000 0.3940; neighbours 7 Ag at 2.98–3.12 Å, 6 Ca at 3.67–3.96 Å
Ag ×2 at 0.5000 0.0000 0.6790; neighbours 2 Ag at 2.80 Å, 3 Mg at 2.98–3.12 Å, 4 Ca at 3.05 Å
Ag ×2 at 0.0000 0.5000 0.3290; neighbours 2 Ag at 2.80 Å, 3 Ca at 2.94–3.12 Å, 4 Mg at 3.00 Å
Volume 90.9 Å³ per formula unit, formation energy -13 kcal/mol